# Crystal structure (calculated, ±0.7 kcal/mol per atom)

### Cs2RbErCl6
Space group Fm-3m (No. 225), 40 atoms in the conventional cell
Cell: a = 11.255 Å
Cs ×8 at 0.2500 0.7500 0.7500; neighbours 12 Cl at 3.99 Å
Rb ×4 at 0.0000 0.5000 0.5000; neighbours 6 Cl at 3.04 Å
Er ×4 at 0.0000 0.5000 0.0000; neighbours 6 Cl at 2.59 Å
Cl ×24 at 0.7302 0.0000 0.0000; neighbours 1 Er at 2.59 Å, 1 Rb at 3.04 Å, 4 Cs at 3.99 Å
Volume 356.4 Å³ per formula unit, formation energy −572 kcal/mol
Same arrangement of atoms: Cs2LiTaBr6, Sr2SmMnO6, Cs2HgSbCl6, K2ScInI6